## Relaxed crystal structures (computed, ±0.07 eV per atom)

Ni3MoTe2O10
Space group P2_12_12_1 (No. 19), 64 atoms in the conventional cell
Cell: a = 4.932 Å, b = 10.104 Å, c = 17.504 Å
Ni ×4 at 0.7471 0.3890 0.7162; neighbours 6 O at 1.99–2.11 Å
Ni ×4 at 0.2534 0.5377 0.7707; neighbours 6 O at 2.02–2.07 Å
Ni ×4 at 0.6976 0.2182 0.5662; neighbours 5 O at 1.97–2.04 Å
Te ×4 at 0.6916 0.7205 0.6831; neighbours 3 O at 1.88 Å
Te ×4 at 0.1910 0.4685 0.5826; neighbours 3 O at 1.87–1.88 Å
Mo ×4 at 0.7998 0.4831 0.8978; neighbours 5 O at 1.71–2.69 Å
O ×4 at 0.9310 0.8555 0.7135; neighbours 1 Te at 1.88 Å, 2 Ni at 2.04–2.07 Å, 1 Mo at 2.69 Å
O ×4 at 0.4610 0.7121 0.7694; neighbours 1 Te at 1.89 Å, 2 Ni at 2.04–2.08 Å
O ×4 at 0.9228 0.5784 0.7072; neighbours 1 Te at 1.88 Å, 2 Ni at 2.02–2.11 Å
O ×4 at 0.9316 0.3485 0.6181; neighbours 1 Te at 1.87 Å, 2 Ni at 1.97–1.99 Å
O ×4 at 0.4204 0.4801 0.6684; neighbours 1 Te at 1.88 Å, 2 Ni at 2.04–2.05 Å
O ×4 at 0.3989 0.3426 0.5289; neighbours 1 Te at 1.88 Å, 2 Ni at 2.03 Å
O ×4 at 0.5755 0.4393 0.8188; neighbours 1 Mo at 1.83 Å, 2 Ni at 2.05 Å
O ×4 at 0.5786 0.5758 0.9564; neighbours 1 Mo at 1.77 Å, 1 Ni at 2.02 Å
O ×4 at 0.0886 0.5837 0.8730; neighbours 1 Mo at 1.80 Å, 2 Ni at 2.02 Å
O ×4 at 0.8945 0.3473 0.9498; neighbours 1 Mo at 1.71 Å
Volume 218.0 Å³ per formula unit, formation energy -22.94 eV per formula unit

CSbSCl2F9
Space group P2_1/c (No. 14), 56 atoms in the conventional cell
Cell: a = 7.639 Å, b = 9.513 Å, c = 12.337 Å, β = 100.92 °
Sb ×4 at 0.3005 0.2502 0.4308; neighbours 6 F at 1.87–1.89 Å
C ×4 at 0.8793 0.1739 0.1268; neighbours 3 F at 1.30 Å, 1 S at 1.97 Å
S ×4 at 0.3288 0.8220 0.8004; neighbours 2 Cl at 1.96 Å, 1 C at 1.97 Å
Cl ×4 at 0.7641 0.0700 0.3342; neighbours 1 S at 1.97 Å
Cl ×4 at 0.6830 0.1256 0.7493; neighbours 1 S at 1.96 Å
F ×4 at 0.5309 0.2983 0.0075; neighbours 1 Sb at 1.89 Å
F ×4 at 0.6400 0.6729 0.1979; neighbours 1 Sb at 1.88 Å
F ×4 at 0.0669 0.6977 0.8829; neighbours 1 C at 1.30 Å
F ×4 at 0.7898 0.5763 0.0340; neighbours 1 Sb at 1.87 Å
F ×4 at 0.2524 0.1711 0.0610; neighbours 1 Sb at 1.87 Å
F ×4 at 0.9980 0.9033 0.8143; neighbours 1 C at 1.30 Å
F ×4 at 0.9256 0.6978 0.6465; neighbours 1 Sb at 1.87 Å
F ×4 at 0.8227 0.3823 0.5299; neighbours 1 C at 1.31 Å
F ×4 at 0.6102 0.9248 0.1073; neighbours 1 Sb at 1.89 Å
Volume 220.1 Å³ per formula unit, formation energy -24.34 eV per formula unit

Cd2Sb6S11
Space group P1 (No. 1), 19 atoms in the conventional cell
Cell: a = 3.825 Å, b = 9.637 Å, c = 12.720 Å, α = 93.01 °, β = 92.69 °, γ = 91.26 °
Cd ×1 at 0.5690 0.2113 0.2555; neighbours 5 S at 2.50–3.07 Å
Cd ×1 at 0.8729 0.7217 0.7722; neighbours 5 S at 2.52–2.75 Å
Sb ×1 at 0.4934 0.7691 0.2253; neighbours 4 S at 2.46–2.92 Å
Sb ×1 at 0.0195 0.2850 0.7178; neighbours 3 S at 2.47–2.53 Å
Sb ×1 at 0.0819 0.4293 0.0425; neighbours 3 S at 2.41–2.53 Å
Sb ×1 at 0.6408 0.5115 0.4816; neighbours 3 S at 2.44–2.56 Å
Sb ×1 at 0.9328 0.9197 0.5035; neighbours 4 S at 2.46–2.76 Å
Sb ×1 at 0.4508 0.9632 0.9506; neighbours 3 S at 2.45–2.56 Å
S ×1 at 0.9676 0.8633 0.1196; neighbours 2 Sb at 2.49–2.58 Å
S ×1 at 0.5022 0.2039 0.6018; neighbours 2 Sb at 2.50–2.53 Å
S ×1 at 0.9868 0.3494 0.3784; neighbours 1 Sb at 2.44 Å, 2 Cd at 2.50–3.07 Å
S ×1 at 0.4049 0.7125 0.9052; neighbours 1 Sb at 2.45 Å, 2 Cd at 2.52–2.59 Å
S ×1 at 0.0695 0.2039 0.1167; neighbours 1 Sb at 2.41 Å, 2 Cd at 2.54–2.66 Å
S ×1 at 0.4956 0.8028 0.6067; neighbours 2 Sb at 2.46–2.76 Å, 1 Cd at 2.66 Å
S ×1 at 0.4716 0.9779 0.3448; neighbours 2 Sb at 2.46–2.71 Å, 1 Cd at 2.60 Å
S ×1 at 0.9382 0.0026 0.8230; neighbours 2 Sb at 2.53–2.56 Å, 1 Cd at 2.75 Å
S ×1 at 0.9909 0.6989 0.3948; neighbours 3 Sb at 2.50–2.92 Å
S ×1 at 0.5607 0.3620 0.9208; neighbours 2 Sb at 2.52 Å
S ×1 at 0.0509 0.5189 0.6472; neighbours 2 Sb at 2.47–2.56 Å, 1 Cd at 2.58 Å
Volume 467.6 Å³ per formula unit, formation energy -6.04 eV per formula unit

NbNiB
Space group Cmcm (No. 63), 12 atoms in the conventional cell
Cell: a = 3.269 Å, b = 13.295 Å, c = 3.063 Å
Nb ×4 at 0.0000 0.4018 0.2500; neighbours 6 B at 2.39 Å, 5 Ni at 2.62–2.65 Å, 6 Nb at 3.03–3.27 Å
Ni ×4 at 0.5000 0.2954 0.7500; neighbours 1 B at 2.26 Å, 6 Ni at 2.54–3.06 Å, 5 Nb at 2.62–2.65 Å
B ×4 at 0.0000 0.0347 0.2500; neighbours 2 B at 1.79 Å, 1 Ni at 2.26 Å, 6 Nb at 2.39 Å
Volume 33.3 Å³ per formula unit, formation energy -1.85 eV per formula unit

Fe4O7F
Space group P2_1/m (No. 11), 24 atoms in the conventional cell
Cell: a = 5.706 Å, b = 6.382 Å, c = 6.573 Å, β = 90.44 °
Fe ×2 at 0.4951 0.7500 0.2386; neighbours 5 O at 1.91–1.99 Å, 1 F at 2.01 Å
Fe ×2 at 0.0134 0.7500 0.2381; neighbours 5 O at 1.81–1.99 Å, 1 F at 1.99 Å
Fe ×2 at 0.2506 0.2500 0.2326; neighbours 5 O at 1.87–1.95 Å, 1 F at 2.13 Å
Fe ×2 at 0.7538 0.2500 0.2608; neighbours 6 O at 1.86–2.03 Å
O ×2 at 0.7636 0.7500 0.0641; neighbours 3 Fe at 1.82–1.95 Å
O ×2 at 0.2408 0.7500 0.0478; neighbours 3 Fe at 1.81–2.03 Å
O ×4 at 0.5015 0.4381 0.2514; neighbours 3 Fe at 1.87–1.99 Å
O ×4 at 0.0022 0.4393 0.2555; neighbours 3 Fe at 1.86–1.99 Å
O ×2 at 0.2433 0.7500 0.4333; neighbours 3 Fe at 1.83–2.01 Å
F ×2 at 0.7582 0.7500 0.4437; neighbours 3 Fe at 1.99–2.13 Å
Volume 119.7 Å³ per formula unit, formation energy -17.35 eV per formula unit

Yb5Co4Ge10
Space group P4/mbm (No. 127), 38 atoms in the conventional cell
Cell: a = 12.617 Å, c = 4.150 Å
Yb ×2 at 0.0000 0.0000 0.0000; neighbours 12 Ge at 2.94–3.18 Å, 4 Co at 3.10 Å, 2 Yb at 4.15 Å
Yb ×4 at 0.1771 0.6771 0.5000; neighbours 8 Ge at 2.83–2.98 Å, 4 Co at 2.99 Å, 5 Yb at 3.73–4.15 Å
Yb ×4 at 0.6107 0.1107 0.5000; neighbours 10 Ge at 3.12–3.22 Å, 4 Co at 3.26 Å, 6 Yb at 3.73–4.15 Å
Co ×8 at 0.2444 0.0261 0.0000; neighbours 5 Ge at 2.32–2.46 Å, 5 Yb at 2.99–3.26 Å
Ge ×4 at 0.0697 0.5697 0.0000; neighbours 2 Co at 2.41 Å, 1 Ge at 2.49 Å, 6 Yb at 2.83–3.12 Å
Ge ×8 at 0.1549 0.1990 0.0000; neighbours 2 Co at 2.36–2.46 Å, 1 Ge at 2.61 Å, 5 Yb at 2.98–3.22 Å
Ge ×8 at 0.1649 0.0045 0.5000; neighbours 2 Co at 2.32 Å, 4 Yb at 2.94–3.18 Å
Volume 330.3 Å³ per formula unit, formation energy -10.62 eV per formula unit
Same arrangement of atoms: Ho5Os4Ge10, Er5Ir4Si10, Lu5Ir4Si10, Tb5Rh4Ge10

LiAlVO4
Space group R-3 (No. 148), 126 atoms in the conventional cell
Cell: a = 13.768 Å, c = 9.369 Å
Li ×18 at 0.8110 0.7884 0.2600; neighbours 4 O at 1.90–2.02 Å
Al ×18 at 0.8045 0.7899 0.5761; neighbours 4 O at 1.72–1.79 Å
V ×18 at 0.5510 0.6936 0.5806; neighbours 4 O at 1.76–1.85 Å
O ×18 at 0.5431 0.7608 0.7394; neighbours 2 V at 1.78–1.85 Å, 1 Li at 2.02 Å
O ×18 at 0.6672 0.6712 0.5823; neighbours 1 V at 1.77 Å, 1 Al at 1.78 Å, 1 Li at 1.91 Å
O ×18 at 0.8684 0.7928 0.7438; neighbours 1 V at 1.76 Å, 1 Al at 1.79 Å, 1 Li at 2.01 Å
O ×18 at 0.8792 0.7816 0.4333; neighbours 2 Al at 1.72 Å, 1 Li at 1.90 Å
Volume 85.4 Å³ per formula unit, formation energy -19.27 eV per formula unit
Same arrangement of atoms: LiCoSiO4, LiFeSiO4, LiGaGeO4, LiVSiO4

ThZr3
Space group P-6m2 (No. 187), 4 atoms in the conventional cell
Cell: a = 3.296 Å, c = 10.737 Å
Th ×1 at 0.6667 0.3333 0.0000; neighbours 6 Th at 3.30 Å, 12 Zr at 3.43–4.76 Å
Zr ×1 at 0.6667 0.3333 0.5000; neighbours 12 Zr at 3.15–3.30 Å
Zr ×2 at 0.3333 0.6667 0.2661; neighbours 9 Zr at 3.15–3.30 Å, 6 Th at 3.43–4.76 Å
Volume 101.0 Å³ per formula unit, formation energy 0.33 eV per formula unit